## Solid-state reactions, energies at 0 K (calculated)

GaF3 + LuBr3 = GaBr3 + LuF3   -1.59 ± 0.06 eV
2 ZnSe + ZrO2 = 2 ZnO + ZrSe2   3.22 ± 0.2 eV